Crystal structures (computed, ±0.03 eV per atom)

### Na3SrTiNb3O12
Space group Pc (No. 7), 40 atoms in the conventional cell
Cell: a = 7.804 Å, b = 7.728 Å, c = 11.019 Å, β = 134.76 °
Na ×2; neighbours 8 O at 2.37–3.00 Å
Na ×2; neighbours 9 O at 2.34–2.99 Å
Na ×2; neighbours 10 O at 2.35–3.01 Å
Sr ×2; neighbours 12 O at 2.58–2.89 Å
Ti ×2; neighbours 6 O at 1.83–2.14 Å
Nb ×2; neighbours 6 O at 1.87–2.12 Å
Nb ×2; neighbours 6 O at 1.87–2.13 Å
Nb ×2; neighbours 6 O at 1.88–2.14 Å
O ×2; neighbours 1 Ti at 1.83 Å, 1 Nb at 2.10 Å, 3 Na at 2.37–3.01 Å, 1 Sr at 2.64 Å
O ×2; neighbours 1 Nb at 1.87 Å, 1 Ti at 2.14 Å, 3 Na at 2.42–2.91 Å, 1 Sr at 2.76 Å
O ×2; neighbours 2 Nb at 1.89–2.11 Å, 1 Na at 2.38 Å, 1 Sr at 2.68 Å
O ×2; neighbours 1 Ti at 1.84 Å, 1 Nb at 2.12 Å, 3 Na at 2.47–2.76 Å, 1 Sr at 2.61 Å
O ×2; neighbours 2 Nb at 1.87–2.13 Å, 2 Na at 2.37–2.88 Å, 1 Sr at 2.89 Å
O ×2; neighbours 2 Nb at 1.97 Å, 2 Na at 2.42–2.99 Å, 1 Sr at 2.58 Å
O ×2; neighbours 1 Ti at 1.91 Å, 1 Nb at 2.00 Å, 1 Na at 2.35 Å, 1 Sr at 2.68 Å
O ×2; neighbours 2 Nb at 1.96–1.99 Å, 2 Na at 2.38–2.56 Å, 1 Sr at 2.87 Å
O ×2; neighbours 1 Nb at 1.92 Å, 1 Ti at 2.07 Å, 3 Na at 2.53–2.85 Å, 1 Sr at 2.72 Å
O ×2; neighbours 2 Nb at 1.88–2.13 Å, 3 Na at 2.45–3.00 Å, 1 Sr at 2.74 Å
O ×2; neighbours 1 Nb at 1.87 Å, 1 Ti at 2.11 Å, 2 Na at 2.34–2.67 Å, 1 Sr at 2.73 Å
O ×2; neighbours 2 Nb at 1.88–2.14 Å, 2 Na at 2.44–2.70 Å, 1 Sr at 2.78 Å
Volume 235.9 Å³ per formula unit, formation energy -58.12 eV per formula unit

---

### Sr2MgCuWO6
Space group P-1 (No. 2), 11 atoms in the conventional cell
Cell: a = 5.676 Å, b = 5.830 Å, c = 6.266 Å, α = 110.74 °, β = 109.09 °, γ = 103.76 °
Sr ×2; neighbours 6 O at 2.46–2.58 Å
Mg ×1; neighbours 4 O at 1.97–2.08 Å
Cu ×1; neighbours 2 O at 1.79 Å
W ×1; neighbours 6 O at 1.92–2.02 Å
O ×2; neighbours 1 Mg at 1.97 Å, 1 W at 2.02 Å, 2 Sr at 2.46–2.53 Å
O ×2; neighbours 1 W at 1.92 Å, 1 Mg at 2.08 Å, 2 Sr at 2.52–2.58 Å
O ×2; neighbours 1 Cu at 1.79 Å, 1 W at 2.01 Å, 2 Sr at 2.50 Å
Volume 167.9 Å³ per formula unit, formation energy -26.81 eV per formula unit

---

### CuRh2O4
Space group Fd-3m (No. 227), 56 atoms in the conventional cell
Cell: a = 8.466 Å
Cu ×8; neighbours 4 O at 1.99 Å
Rh ×16; neighbours 6 O at 2.03 Å
O ×32; neighbours 1 Cu at 1.99 Å, 3 Rh at 2.03 Å
Volume 75.8 Å³ per formula unit, formation energy -5.77 eV per formula unit